Crystal structures (computed, ±0.03 eV per atom)

### CuNd2S2O
Space group P-1 (No. 2), 6 atoms in the conventional cell
Cell: a = 3.486 Å, b = 4.012 Å, c = 9.577 Å, α = 92.92 °, β = 92.13 °, γ = 90.01 °
Nd ×2 at 0.9828 0.4729 0.3267; neighbours 2 O at 2.40 Å, 4 S at 2.84 Å
Cu ×1 at 0.5000 0.0000 0.0000; neighbours 2 S at 2.14 Å
S ×2 at 0.5274 0.0405 0.7786; neighbours 1 Cu at 2.14 Å, 4 Nd at 2.84 Å
O ×1 at 0.5000 0.5000 0.5000; neighbours 4 Nd at 2.40 Å
Volume 133.7 Å³ per formula unit, formation energy -11.90 eV per formula unit

### CuNd2Te2S2O14
Space group P-1 (No. 2), 21 atoms in the conventional cell
Cell: a = 5.200 Å, b = 7.959 Å, c = 8.235 Å, α = 61.98 °, β = 74.13 °, γ = 85.25 °
Nd ×2 at 0.9318 0.7503 0.9818; neighbours 8 O at 2.36–2.55 Å
Cu ×1 at 0.0000 0.0000 0.5000; neighbours 6 O at 1.94–2.31 Å
Te ×2 at 0.4927 0.7329 0.6485; neighbours 3 O at 1.88–1.91 Å
S ×2 at 0.2547 0.7446 0.2584; neighbours 4 O at 1.45–1.50 Å
O ×2 at 0.1524 0.5830 0.2487; neighbours 1 S at 1.47 Å, 1 Nd at 2.51 Å
O ×2 at 0.1325 0.7466 0.4386; neighbours 1 S at 1.45 Å, 1 Cu at 2.31 Å
O ×2 at 0.5466 0.7397 0.2266; neighbours 1 S at 1.47 Å, 1 Nd at 2.40 Å
O ×2 at 0.1821 0.9169 0.0980; neighbours 1 S at 1.50 Å, 2 Nd at 2.47–2.55 Å
O ×2 at 0.2641 0.5624 0.8832; neighbours 1 Te at 1.88 Å, 2 Nd at 2.38–2.41 Å
O ×2 at 0.7301 0.8132 0.7367; neighbours 1 Te at 1.88 Å, 1 Cu at 2.03 Å, 1 Nd at 2.36 Å
O ×2 at 0.2564 0.9285 0.6518; neighbours 1 Te at 1.91 Å, 1 Cu at 1.94 Å, 1 Nd at 2.55 Å
Volume 289.0 Å³ per formula unit, formation energy -43.39 eV per formula unit

### Cu2NdSeO2
Space group R-3m (No. 166), 18 atoms in the conventional cell
Cell: a = 3.674 Å, c = 25.133 Å
Nd ×3 at 0.0000 0.0000 0.5000; neighbours 6 O at 2.36 Å
Cu ×6 at 0.3333 0.6667 0.3832; neighbours 1 O at 1.91 Å, 3 Se at 2.46 Å
Se ×3 at 0.6667 0.3333 0.3333; neighbours 6 Cu at 2.46 Å
O ×6 at 0.6667 0.3333 0.5409; neighbours 1 Cu at 1.91 Å, 3 Nd at 2.36 Å
Volume 97.9 Å³ per formula unit, formation energy -10.35 eV per formula unit

### CuNd2SnO6
Space group P2_1/m (No. 11), 40 atoms in the conventional cell
Cell: a = 7.711 Å, b = 7.666 Å, c = 8.396 Å, β = 92.40 °
Nd ×2 at 0.7280 0.7500 0.3095; neighbours 9 O at 2.32–2.89 Å
Nd ×2 at 0.2131 0.7500 0.7361; neighbours 11 O at 2.26–3.28 Å
Nd ×2 at 0.7009 0.7500 0.7469; neighbours 9 O at 2.36–2.98 Å
Nd ×2 at 0.2137 0.7500 0.2929; neighbours 8 O at 2.32–2.66 Å
Cu ×2 at 0.0000 0.5000 0.5000; neighbours 6 O at 1.94–2.37 Å
Cu ×2 at 0.5000 0.5000 0.5000; neighbours 6 O at 1.97–2.37 Å
Sn ×2 at 0.5000 0.5000 0.0000; neighbours 6 O at 2.02–2.08 Å
Sn ×2 at 0.0000 0.5000 0.0000; neighbours 6 O at 2.02–2.07 Å
O ×2 at 0.0403 0.7500 0.5123; neighbours 2 Cu at 1.94 Å, 3 Nd at 2.26–2.89 Å
O ×2 at 0.5857 0.7500 0.0421; neighbours 2 Sn at 2.05 Å, 2 Nd at 2.46–2.67 Å
O ×2 at 0.9722 0.7500 0.9099; neighbours 2 Sn at 2.07 Å, 2 Nd at 2.41–2.45 Å
O ×4 at 0.5587 0.0572 0.2305; neighbours 1 Sn at 2.02 Å, 3 Nd at 2.31–2.76 Å, 1 Cu at 2.37 Å
O ×2 at 0.4652 0.7500 0.4572; neighbours 2 Cu at 1.97 Å, 4 Nd at 2.33–3.11 Å
O ×4 at 0.2527 0.5479 0.0797; neighbours 2 Sn at 2.07 Å, 3 Nd at 2.40–3.28 Å
O ×4 at 0.9352 0.5544 0.2255; neighbours 1 Sn at 2.02 Å, 3 Nd at 2.32–2.66 Å, 1 Cu at 2.37 Å
O ×4 at 0.7513 0.5420 0.5467; neighbours 2 Cu at 1.99 Å, 4 Nd at 2.36–3.28 Å
Volume 124.0 Å³ per formula unit, formation energy -26.85 eV per formula unit